# Relaxed crystal structures (calculated, from a machine-learned potential, ±0.05 eV per atom)

Na4MgSi2GeSO12
Space group Cc (No. 9), 84 atoms in the conventional cell
Cell: a = 14.906 Å, b = 9.054 Å, c = 9.088 Å, β = 127.31 °
Na ×4 at 0.9744 0.1022 0.2034; neighbours 8 O at 2.38–3.01 Å
Na ×4 at 0.3311 0.0471 0.2934; neighbours 6 O at 2.28–2.79 Å
Na ×4 at 0.6990 0.0753 0.3030; neighbours 7 O at 2.26–2.79 Å
Na ×4 at 0.7411 0.7478 0.5142; neighbours 6 O at 2.27–2.86 Å
Mg ×4 at 0.9039 0.7581 0.9416; neighbours 6 O at 1.95–2.17 Å
Si ×4 at 0.4981 0.9476 0.2396; neighbours 4 O at 1.58–1.67 Å
Si ×4 at 0.3528 0.3786 0.2414; neighbours 4 O at 1.57–1.71 Å
Ge ×4 at 0.0960 0.3027 0.0513; neighbours 5 O at 1.74–2.22 Å
S ×4 at 0.1413 0.8842 0.2445; neighbours 4 O at 1.46 Å
O ×4 at 0.4404 0.0630 0.0766; neighbours 1 Si at 1.58 Å, 1 Mg at 2.03 Å, 1 Na at 2.28 Å
O ×4 at 0.5461 0.3794 0.0476; neighbours 1 S at 1.46 Å, 1 Mg at 2.04 Å, 2 Na at 2.63–3.01 Å
O ×4 at 0.3641 0.3644 0.0812; neighbours 1 Si at 1.57 Å, 1 Mg at 1.95 Å, 2 Na at 2.28–2.52 Å
O ×4 at 0.5800 0.9713 0.9461; neighbours 1 Si at 1.67 Å, 1 Ge at 1.74 Å, 2 Na at 2.75–2.79 Å
O ×4 at 0.4670 0.7020 0.9376; neighbours 1 Si at 1.71 Å, 1 Ge at 1.79 Å, 2 Na at 2.52–2.79 Å
O ×4 at 0.6189 0.7119 0.8487; neighbours 1 S at 1.47 Å, 1 Ge at 2.22 Å, 1 Na at 2.43 Å
O ×4 at 0.4167 0.1652 0.7422; neighbours 1 Si at 1.60 Å, 1 Mg at 2.11 Å, 3 Na at 2.27–2.50 Å
O ×4 at 0.8349 0.9527 0.7665; neighbours 1 Si at 1.59 Å, 1 Mg at 2.17 Å, 3 Na at 2.26–2.60 Å
O ×4 at 0.7386 0.6740 0.7578; neighbours 1 S at 1.48 Å, 1 Mg at 2.11 Å, 3 Na at 2.33–2.44 Å
O ×4 at 0.5964 0.8543 0.2436; neighbours 1 Si at 1.67 Å, 1 Ge at 1.81 Å, 3 Na at 2.28–2.80 Å
O ×4 at 0.1630 0.0360 0.3138; neighbours 1 S at 1.46 Å, 3 Na at 2.40–2.62 Å
O ×4 at 0.2463 0.2730 0.2059; neighbours 1 Si at 1.71 Å, 1 Ge at 1.80 Å, 2 Na at 2.28–2.86 Å
Volume 243.9 Å³ per formula unit, formation energy -50.65 eV per formula unit

RbP
Space group Immm (No. 71), 4 atoms in the conventional cell
Cell: a = 4.741 Å, b = 4.972 Å, c = 6.870 Å
Rb ×2 at 0.5000 0.5000 0.0000; neighbours 6 P at 3.43 Å, 12 Rb at 4.74–4.97 Å
P ×2 at 0.0000 0.0000 0.0000; neighbours 6 Rb at 3.43 Å
Volume 81.0 Å³ per formula unit, formation energy 1.20 eV per formula unit